# Crystal structures of UFeC2 (calculated, from a machine-learned potential, ±7 meV/atom)

1) I-42d, 47.8 Å³ per formula unit, energy above the lowest 565 meV/atom; a = 5.593 Å, c = 6.116 Å
   U (0.500, 0.000, 0.250): 8 C at 2.39–2.87 Å, 10 Fe at 3.06–3.95 Å, 4 U at 3.19 Å
   Fe (0.500, 0.500, 0.500): 4 C at 1.89 Å, 10 U at 3.06–3.95 Å, 4 Fe at 3.19 Å
   C (0.319, 0.250, 0.625): 2 Fe at 1.89 Å, 4 U at 2.39–2.87 Å

2) P4/nmm, 44.2 Å³ per formula unit, energy above the lowest 0 meV/atom; a = 3.477 Å, c = 7.312 Å; origin choice 2
   U (0.250, 0.250, 0.679): 9 C at 2.34–2.74 Å, 4 Fe at 2.92 Å, 8 U at 3.48–3.59 Å
   Fe (0.250, 0.750, 0.000): 4 C at 2.07 Å, 8 Fe at 2.46–3.48 Å, 4 U at 2.92 Å
   C (0.250, 0.250, 0.155): 1 C at 1.49 Å, 4 Fe at 2.07 Å, 4 U at 2.74 Å
   C (0.250, 0.250, 0.359): 1 C at 1.49 Å, 5 U at 2.34–2.47 Å

---

# Crystal structures of UGe2 (±1.9 kJ/mol)

A) Cmcm, 62.0 Å³ per formula unit, relative energy 13.5 kJ/mol; a = 4.051 Å, b = 15.753 Å, c = 3.885 Å
   U (0.000, 0.396, 0.250): 10 Ge at 2.92–3.21 Å, 6 U at 3.82–4.05 Å
   Ge (0.000, 0.054, 0.250): 2 Ge at 2.59 Å, 6 U at 2.92–3.21 Å
   Ge (0.000, 0.249, 0.750): 4 Ge at 2.81 Å, 4 U at 3.02–3.05 Å
B) Cmmm, 60.9 Å³ per formula unit, relative energy 0.0 kJ/mol; a = 3.972 Å, b = 14.931 Å, c = 4.106 Å
   U (0.000, 0.858, 0.500): 10 Ge at 2.91–3.22 Å, 7 U at 3.79–4.24 Å
   Ge (0.000, 0.500, 0.500): 4 Ge at 2.86 Å, 4 U at 2.91 Å
   Ge (0.000, 0.000, 0.000): 4 Ge at 2.86 Å, 4 U at 2.95 Å
   Ge (0.500, 0.808, 0.000): 2 Ge at 2.64 Å, 6 U at 2.95–3.22 Å

---

# Crystal structures of UGeS (±0.5 kcal/mol)

1) P4/nmm, 60.3 Å³ per formula unit, relative energy 0.0 kcal/mol; a = 3.810 Å, c = 8.309 Å; origin choice 2
   U (0.750, 0.750, 0.709): 5 S at 2.77–2.84 Å, 4 Ge at 3.08 Å
   Ge (0.750, 0.250, 0.000): 4 Ge at 2.69 Å, 4 U at 3.08 Å
   S (0.750, 0.750, 0.367): 5 U at 2.77–2.84 Å
2) P4/nmm, 62.7 Å³ per formula unit, relative energy 41.3 kcal/mol; a = 4.152 Å, c = 7.279 Å; origin choice 2
   U (0.750, 0.750, 0.761): 4 S at 2.71 Å, 5 Ge at 2.88–3.08 Å
   Ge (0.250, 0.250, 0.634): 5 U at 2.88–3.08 Å
   S (0.750, 0.250, 0.000): 4 U at 2.71 Å

---

# Crystal structures of UH2O4 (±5 kJ/mol)

a) P1, 77.3 Å³ per formula unit, relative energy 71.3 kJ/mol; a = 3.474 Å, b = 4.114 Å, c = 5.662 Å, α = 79.2 °, β = 76.6 °, γ = 88.2 °
   U (0.849, 0.925, 0.041): 7 O at 1.89–2.66 Å
   H (0.874, 0.315, 0.488): 1 O at 0.97 Å
   H (0.138, 0.515, 0.589): 1 O at 0.97 Å
   O (0.893, 0.389, 0.637): 2 H at 0.97 Å, 1 U at 2.66 Å
   O (0.349, 0.890, 0.271): 2 U at 1.91–2.39 Å
   O (0.353, 0.912, 0.825): 2 U at 1.89–2.34 Å
   O (0.872, 0.406, 0.116): 2 U at 2.10 Å
b) Pbca, 87.3 Å³ per formula unit, relative energy 1.5 kJ/mol; a = 5.651 Å, b = 6.247 Å, c = 9.890 Å
   U (0.000, 0.500, 0.500): 6 O at 1.80–2.31 Å
   H (0.164, 0.825, 0.676): 1 O at 0.97 Å
   O (0.150, 0.969, 0.841): 1 U at 1.80 Å
   O (0.193, 0.792, 0.582): 1 H at 0.97 Å, 2 U at 2.27–2.31 Å
c) Cmce, 74.4 Å³ per formula unit, relative energy 0.0 kJ/mol; a = 4.222 Å, b = 10.317 Å, c = 6.835 Å
   U (0.500, 0.000, 0.000): 8 O at 1.79–2.49 Å
   H (0.000, 0.163, 0.147): 1 O at 0.97 Å
   O (0.000, 0.340, 0.100): 1 U at 1.79 Å
   O (0.000, 0.069, 0.151): 1 H at 0.97 Å, 3 U at 2.45–2.49 Å
d) P1, 69.2 Å³ per formula unit, relative energy 117.4 kJ/mol; a = 3.714 Å, b = 3.847 Å, c = 5.082 Å, α = 102.5 °, β = 102.1 °, γ = 90.7 °
   U (0.835, 0.126, 0.147): 8 O at 1.89–2.59 Å
   H (0.081, 0.834, 0.588): 1 O at 0.99 Å
   H (0.483, 0.384, 0.602): 1 O at 0.98 Å
   O (0.892, 0.766, 0.415): 1 H at 0.99 Å, 2 U at 2.13–2.53 Å
   O (0.387, 0.281, 0.405): 1 H at 0.98 Å, 2 U at 2.19–2.33 Å
   O (0.816, 0.454, 0.915): 2 U at 1.89–2.59 Å
   O (0.331, 0.958, 0.931): 2 U at 1.98–2.36 Å
e) Fmm2, 89.3 Å³ per formula unit, relative energy 103.5 kJ/mol; a = 5.906 Å, b = 10.530 Å, c = 5.745 Å
   U (0.000, 0.500, 0.490): 6 O at 2.04–2.08 Å
   H (0.000, 0.755, 0.854): 1 O at 0.97 Å
   O (0.000, 0.804, 0.998): 1 H at 0.97 Å, 1 U at 2.07 Å
   O (0.250, 0.000, 0.745): 2 U at 2.04–2.08 Å
f) Pbca, 86.7 Å³ per formula unit, relative energy 74.2 kJ/mol; a = 5.400 Å, b = 6.035 Å, c = 10.642 Å
   U (0.500, 0.000, 0.000): 6 O at 1.89–2.31 Å
   H (0.436, 0.454, 0.746): 1 O at 0.98 Å
   O (0.574, 0.497, 0.692): 1 H at 0.98 Å, 1 U at 2.09 Å
   O (0.710, 0.331, 0.974): 2 U at 1.89–2.31 Å

---

# Crystal structures of UH3 (±3 kJ/mol)

a) Pm-3n, 36.6 Å³ per formula unit, energy above the lowest 0.0 kJ/mol
   U: 12 H at 2.27 Å
   U: 12 H at 2.31–2.35 Å
   H: 4 U at 2.27–2.35 Å
b) Pm-3n, 35.7 Å³ per formula unit, energy above the lowest 4.7 kJ/mol
   U: 12 H at 2.32 Å
   H: 4 U at 2.32 Å

---

# Crystal structures of UI4 (±0.8 kcal/mol)

1) C2/c, 216.4 Å³ per formula unit, relative energy 0.0 kcal/mol; a = 13.824 Å, b = 8.408 Å, c = 7.449 Å, β = 90.4 °
   U (0.500, 0.346, 0.250): 6 I at 2.87–3.11 Å
   I (0.877, 0.880, 0.586): 2 U at 3.05–3.11 Å
   I (0.369, 0.119, 0.096): 1 U at 2.87 Å

2) C2/c, 216.8 Å³ per formula unit, relative energy 0.3 kcal/mol; a = 8.403 Å, b = 16.883 Å, c = 7.413 Å, β = 124.4 °
   U (0.000, 0.673, 0.250): 6 I at 2.87–3.11 Å
   I (0.253, 0.439, 0.742): 1 U at 2.87 Å
   I (0.750, 0.310, 0.253): 2 U at 3.05–3.11 Å